Relaxed crystal structures (calculated, ±1.2 kcal/mol per atom)

### Zn2NiH8P2O12
Space group Pnma (No. 62), 100 atoms in the conventional cell
Cell: a = 10.595 Å, b = 18.502 Å, c = 4.906 Å
Zn ×8; neighbours 4 O at 1.90–1.98 Å
Ni ×4; neighbours 6 O at 2.03–2.12 Å
P ×8; neighbours 4 O at 1.50–1.58 Å
H ×8; neighbours 1 O at 0.98 Å
H ×8; neighbours 1 O at 0.97 Å
H ×8; neighbours 1 O at 0.98 Å
H ×8; neighbours 1 O at 0.97 Å
O ×8; neighbours 1 P at 1.50 Å, 1 Ni at 2.06 Å
O ×8; neighbours 1 P at 1.54 Å, 1 Zn at 1.90 Å
O ×8; neighbours 1 P at 1.53 Å, 1 Zn at 1.91 Å
O ×8; neighbours 1 P at 1.58 Å, 2 Zn at 1.98 Å
O ×4; neighbours 2 H at 0.98 Å, 1 Ni at 2.06 Å
O ×4; neighbours 2 H at 0.97 Å, 1 Ni at 2.03 Å
O ×8; neighbours 2 H at 0.97 Å, 1 Ni at 2.12 Å
Volume 240.4 Å³ per formula unit, formation energy -979 kcal/mol

### Rb2NiH12Se2O14
Space group P2_1/c (No. 14), 62 atoms in the conventional cell
Cell: a = 6.302 Å, b = 12.453 Å, c = 9.229 Å, β = 105.03 °
Rb ×4; neighbours 10 O at 2.85–3.74 Å
Ni ×2; neighbours 6 O at 2.01–2.08 Å
H ×4; neighbours 1 O at 0.98 Å
H ×4; neighbours 1 O at 0.98 Å
H ×4; neighbours 1 O at 0.98 Å
H ×4; neighbours 1 O at 0.98 Å
H ×4; neighbours 1 O at 0.98 Å
H ×4; neighbours 1 O at 0.98 Å
Se ×4; neighbours 4 O at 1.63 Å
O ×4; neighbours 2 H at 0.98 Å, 1 Ni at 2.07 Å, 1 Rb at 3.15 Å
O ×4; neighbours 1 Se at 1.64 Å, 2 Rb at 2.93–2.96 Å
O ×4; neighbours 2 H at 0.98 Å, 1 Ni at 2.01 Å, 1 Rb at 3.74 Å
O ×4; neighbours 2 H at 0.98 Å, 1 Ni at 2.08 Å, 1 Rb at 3.09 Å
O ×4; neighbours 1 Se at 1.64 Å, 1 Rb at 2.85 Å
O ×4; neighbours 1 Se at 1.64 Å, 1 Rb at 2.91 Å
O ×4; neighbours 1 Se at 1.63 Å, 3 Rb at 3.19–3.65 Å
Volume 349.8 Å³ per formula unit, formation energy -890 kcal/mol

### NiH6S2O12
Space group P-1 (No. 2), 21 atoms in the conventional cell
Cell: a = 5.053 Å, b = 6.638 Å, c = 7.232 Å, α = 93.82 °, β = 109.54 °, γ = 106.32 °
Ni ×1; neighbours 6 O at 1.99–2.10 Å
H ×2; neighbours 1 O at 0.99 Å
H ×2; neighbours 1 O at 0.97 Å
H ×2; neighbours 1 O at 0.97 Å
S ×2; neighbours 4 O at 1.43–1.52 Å
O ×2; neighbours 1 H at 0.99 Å, 1 O at 1.45 Å, 1 Ni at 2.10 Å
O ×2; neighbours 1 S at 1.50 Å, 1 Ni at 2.05 Å
O ×2; neighbours 2 H at 0.97 Å, 1 Ni at 1.99 Å
O ×2; neighbours 1 S at 1.52 Å
O ×2; neighbours 1 S at 1.43 Å
O ×2; neighbours 1 S at 1.45 Å
Volume 215.9 Å³ per formula unit, formation energy -492 kcal/mol

### NiH12SO9
Space group R3 (No. 146), 69 atoms in the conventional cell
Cell: a = 8.700 Å, c = 9.096 Å
Ni ×3; neighbours 6 O at 2.04–2.08 Å
H ×9; neighbours 1 O at 0.97 Å
H ×9; neighbours 1 O at 0.99 Å
H ×9; neighbours 1 O at 0.98 Å
H ×9; neighbours 1 O at 0.98 Å
S ×3; neighbours 3 O at 1.53 Å
O ×9; neighbours 2 H at 0.97 Å, 1 Ni at 2.04 Å
O ×9; neighbours 2 H at 0.98 Å, 1 Ni at 2.08 Å
O ×9; neighbours 1 S at 1.53 Å
Volume 198.8 Å³ per formula unit, formation energy -622 kcal/mol
Same arrangement of atoms: MgH12SO9